Crystal structures (calculated, ±5 kJ/mol per atom)

### Ni2MnTi3P6O24
Space group R3 (No. 146), 108 atoms in the conventional cell
Cell: a = 8.543 Å, c = 20.276 Å
Ti ×3 at 0.0000 0.0000 0.1430
Ti ×3 at 0.0000 0.0000 0.3536
Ti ×3 at 0.0000 0.0000 0.6463
Mn ×3 at 0.0000 0.0000 0.8562
Ni ×3 at 0.0000 0.0000 0.9979
Ni ×3 at 0.0000 0.0000 0.4981
P ×9 at 0.6721 0.0408 0.5833
P ×9 at 0.6335 0.6649 0.4182
O ×9 at 0.7976 0.9626 0.3079
O ×9 at 0.6489 0.4941 0.4065
O ×9 at 0.5467 0.6639 0.4812
O ×9 at 0.8285 0.8287 0.4203
O ×9 at 0.6655 0.1418 0.5211
O ×9 at 0.5036 0.8640 0.5975
O ×9 at 0.8383 0.0168 0.5743
O ×9 at 0.8140 0.8090 0.6913
Volume 427.2 Å³ per formula unit, formation energy -8934 kJ/mol

### CeRhSn2
Space group Cmcm (No. 63), 32 atoms in the conventional cell
Cell: a = 4.561 Å, b = 16.948 Å, c = 9.522 Å
Ce ×4 at 0.5000 0.2962 0.7500
Ce ×4 at 0.0000 0.0000 0.5000
Sn ×8 at 0.5000 0.3016 0.4096
Sn ×4 at 0.5000 0.0913 0.7500
Sn ×4 at 0.0000 0.4269 0.7500
Rh ×8 at 0.5000 0.1469 0.4942
Volume 92.0 Å³ per formula unit, formation energy -341 kJ/mol


CuH3C3O4
Space group P2_1/c (No. 14), 88 atoms in the conventional cell
Cell: a = 5.905 Å, b = 10.022 Å, c = 14.961 Å, β = 97.69 °
Cu ×4 at 0.7135 0.7592 0.1533; neighbours 4 O at 1.91–1.96 Å
Cu ×4 at 0.9025 0.6189 0.3377; neighbours 5 O at 1.93–2.22 Å
H ×4 at 0.1707 0.6077 0.6168; neighbours 1 O at 0.98 Å
H ×4 at 0.9457 0.5868 0.5488; neighbours 1 O at 0.98 Å
H ×4 at 0.3448 0.5360 0.0884; neighbours 1 C at 1.09 Å
H ×4 at 0.1058 0.4309 0.0673; neighbours 1 C at 1.09 Å
H ×4 at 0.6451 0.3524 0.1111; neighbours 1 C at 1.09 Å
H ×4 at 0.5775 0.2062 0.1701; neighbours 1 C at 1.09 Å
C ×4 at 0.3474 0.3705 0.1810; neighbours 1 O at 1.42 Å, 3 C at 1.52–1.54 Å
C ×4 at 0.2233 0.4772 0.1210; neighbours 2 H at 1.09 Å, 2 C at 1.51 Å
C ×4 at 0.5068 0.2891 0.1278; neighbours 2 H at 1.09 Å, 2 C at 1.50–1.54 Å
C ×4 at 0.5118 0.4352 0.2561; neighbours 2 O at 1.24–1.28 Å, 1 C at 1.53 Å
C ×4 at 0.0864 0.5727 0.1707; neighbours 2 O at 1.26 Å, 1 C at 1.51 Å
C ×4 at 0.3774 0.2357 0.0420; neighbours 2 O at 1.25–1.28 Å, 1 C at 1.50 Å
O ×4 at 0.0206 0.5644 0.6095; neighbours 2 H at 0.98 Å, 1 Cu at 2.03 Å
O ×4 at 0.1909 0.2873 0.2185; neighbours 1 C at 1.42 Å, 2 Cu at 1.93 Å
O ×4 at 0.5327 0.3780 0.3331; neighbours 1 C at 1.28 Å, 1 Cu at 1.91 Å
O ×4 at 0.6282 0.5321 0.2387; neighbours 1 C at 1.24 Å, 1 Cu at 2.22 Å
O ×4 at 0.1231 0.5767 0.2554; neighbours 1 C at 1.26 Å, 1 Cu at 1.95 Å
O ×4 at 0.9449 0.6427 0.1208; neighbours 1 C at 1.26 Å, 1 Cu at 1.91 Å
O ×4 at 0.4426 0.2687 0.9693; neighbours 1 C at 1.25 Å, 1 Cu at 1.96 Å
O ×4 at 0.2052 0.1605 0.0477; neighbours 1 C at 1.28 Å, 1 Cu at 1.95 Å
Volume 109.7 Å³ per formula unit, formation energy -869 kJ/mol

Cr4N2Se3
Space group Pnnm (No. 58), 18 atoms in the conventional cell
Cell: a = 6.454 Å, b = 12.766 Å, c = 3.343 Å
Cr ×4 at 0.1898 0.4329 0.5000; neighbours 2 N at 1.92–1.97 Å, 4 Se at 2.60–2.74 Å
Cr ×4 at 0.2960 0.1425 0.5000; neighbours 2 N at 1.95 Å, 4 Se at 2.49–2.64 Å
Se ×2 at 0.0000 0.0000 0.5000; neighbours 6 Cr at 2.64–2.74 Å
Se ×4 at 0.3508 0.7783 0.5000; neighbours 5 Cr at 2.49–2.60 Å
N ×4 at 0.1149 0.5786 0.5000; neighbours 4 Cr at 1.92–1.97 Å
Volume 137.7 Å³ per formula unit, formation energy -299 kJ/mol